# Mixtures of solids and their lowest-energy products at 0 K (calculated, machine-learned potential)

3 CuF2 + 2 In ⟶ 3 Cu + 2 InF3
Formation energies (kcal/mol): CuF2 -129.1; In 0.0; Cu 0.0; InF3 -253.5.
ΔE = 3×(0.0) + 2×(-253.5) − 3×(-129.1) − 2×(0.0) ≈ -120 ± 5 kcal/mol

EuBr2 + LaBr3: no products of lower energy found

PtF4 + CF4: no products of lower energy found

2 Si3N4 + 12 Ca ⟶ 3 Ca2Si + Ca5Si2N6 + CaSiN2
Formation energies (kcal/mol): Si3N4 -201.8; Ca 0.0; Ca2Si -33.0; Ca5Si2N6 -378.5; CaSiN2 -126.4.
ΔE = 3×(-33.0) + 1×(-378.5) + 1×(-126.4) − 2×(-201.8) − 12×(0.0) ≈ -200 ± 50 kcal/mol

3 SbCl5 + 5 Tb ⟶ 3 Sb + 5 TbCl3
Formation energies (kcal/mol): SbCl5 -112; Tb 0; Sb 0; TbCl3 -242.
ΔE = 3×(0) + 5×(-242) − 3×(-112) − 5×(0) = -874 ± 10 kcal/mol

15 PtTe + 10 Tb ⟶ 4 TbPt3 + 3 PtTe2 + 3 Tb2Te3
Formation energies (kcal/mol): PtTe -14; Tb 0; TbPt3 -90; PtTe2 -27; Tb2Te3 -188.
ΔE = 4×(-90) + 3×(-27) + 3×(-188) − 15×(-14) − 10×(0) = -795 ± 40 kcal/mol

* * *

# Median bond lengths in relaxed crystals

| bond | neighbours | average length, median (Å) | average length, middle 80% (Å) | crystals | example |
| --- | --- | --- | --- | --- | --- |
| Cu(IV)–F | 6 | 1.84 | 1.83–1.84 | 4 | Cs2CuF6 |

* * *

# Crystal structures of LiCuPO4F (±7 meV/atom)

1) P-1, 82.1 Å³ per formula unit, relative energy 0 meV/atom
   Li: 1 F at 1.79 Å, 4 O at 1.98–2.33 Å
   Cu: 2 F at 1.85–2.21 Å, 4 O at 1.84–1.97 Å
   P: 4 O at 1.53–1.56 Å
   O: 1 P at 1.53–1.56 Å, 1 Cu at 1.84–1.97 Å, 0 to 2 Li at 1.98–2.33 Å
   F: 1 Li at 1.79 Å, 2 Cu at 1.85–2.21 Å

2) P-1, 102.2 Å³ per formula unit, relative energy 820 meV/atom
   Li: 1 F at 1.76 Å, 3 O at 1.95–2.21 Å
   Cu: 0 to 2 F at 1.85 Å, 2 to 4 O at 1.92–2.28 Å
   P: 3 O at 1.51–1.69 Å
   O: 0 to 1 O at 1.47 Å, 0 to 1 P at 1.51–1.69 Å, 0 to 1 Cu at 1.92–2.28 Å, 0 to 2 Li at 1.95–2.21 Å
   F: 1 Li at 1.76 Å, 1 Cu at 1.85 Å

* * *

# Crystal structures of Cu3O2F2 (±1.1 kcal/mol)

a) P2_1/c, 78.3 Å³ per formula unit, relative energy 3.2 kcal/mol; a = 7.826 Å, b = 8.129 Å, c = 10.319 Å, β = 107.3 °
   Cu: 0 to 2 F at 1.91–2.34 Å, 2 to 4 O at 1.86–2.27 Å
   O: 4 to 5 Cu at 1.86–2.27 Å
   F: 2 to 3 Cu at 1.91–2.34 Å

b) P2_1/c, 79.4 Å³ per formula unit, relative energy 0.0 kcal/mol; a = 5.596 Å, b = 6.053 Å, c = 5.238 Å, β = 116.5 °
   Cu: 2 to 3 O at 1.89–1.94 Å, 2 F at 1.96–2.31 Å
   O: 4 Cu at 1.89–1.94 Å
   F: 3 Cu at 1.96–2.31 Å

* * *

# Relaxed crystal structure (±0.7 kcal/mol per atom)

Li2Cu2F7
Space group Cm (No. 8), 22 atoms in the conventional cell
Cell: a = 11.886 Å, b = 2.989 Å, c = 9.572 Å, β = 124.43 °
Li ×2 at 0.0382 0.0000 0.3415
Li ×2 at 0.7468 0.5000 0.0098
Cu ×2 at 0.2651 0.5000 0.7021
Cu ×2 at 0.5532 0.0000 0.0933
F ×2 at 0.9325 0.5000 0.1634
F ×2 at 0.8241 0.5000 0.6364
F ×2 at 0.4314 0.5000 0.9147
F ×2 at 0.0997 0.5000 0.4963
F ×2 at 0.6684 0.0000 0.0197
F ×2 at 0.2104 0.0000 0.7812
F ×2 at 0.6467 0.5000 0.2533
Volume 140.3 Å³ per formula unit, formation energy −543 kcal/mol

* * *

# Crystal structures of LiCu2F7 (±7 meV/atom)

1) Cc, 100.5 Å³ per formula unit, energy above the lowest 0 meV/atom; a = 11.785 Å, b = 4.902 Å, c = 6.972 Å, β = 93.3 °
   Li: 6 F at 1.82–2.14 Å
   Cu: 6 F at 1.80–1.92 Å
   F: 1 to 2 Cu at 1.80–1.92 Å, 0 to 2 Li at 1.82–2.14 Å
2) P-1, 125.2 Å³ per formula unit, energy above the lowest 50 meV/atom; a = 5.709 Å, b = 6.193 Å, c = 14.469 Å, α = 80.5 °, β = 82.9 °, γ = 88.9 °
   Li: 4 to 5 F at 1.81–2.02 Å
   Cu: 4 to 6 F at 1.73–2.25 Å
   F: 1 to 2 Cu at 1.73–2.25 Å, 0 to 2 Li at 1.81–2.02 Å
3) Pna2_1, 123.3 Å³ per formula unit, energy above the lowest 117 meV/atom; a = 10.172 Å, b = 14.128 Å, c = 6.862 Å
   Li: 3 to 4 F at 1.81–2.07 Å
   Cu: 6 F at 1.78–2.06 Å
   F: 0 to 1 Li at 1.81–2.07 Å, 1 to 2 Cu at 1.78–2.06 Å

* * *

# Mixtures of solids and their lowest-energy products at 0 K

3 CuF2 + 2 Tb -> 3 Cu + 2 TbF3
Formation energies (kcal/mol): CuF2 -129; Tb 0; Cu 0; TbF3 -406.
ΔE = 3×(0) + 2×(-406) − 3×(-129) − 2×(0) = -425 ± 5 kcal/mol

Cs2Te + Dy2Te3: no products of lower energy found

EuSe + BeSe: no products of lower energy found

3 Al2O3 + 6 Gd -> 2 GdAl2 + Gd2O3 + 2 GdAlO3
Formation energies (kcal/mol): Al2O3 -402.7; Gd 0.0; GdAl2 -39.8; Gd2O3 -439.6; GdAlO3 -429.6.
ΔE = 2×(-39.8) + 1×(-439.6) + 2×(-429.6) − 3×(-402.7) − 6×(0.0) ≈ -170 ± 10 kcal/mol

BaF2 + PuF4: no products of lower energy found

YCl3 + Os: no products of lower energy found

* * *

# Crystal structures of MgCu4O2F4

a) P1, 159.4 Å³ per formula unit, relative energy 0 meV/atom; a = 5.204 Å, b = 6.282 Å, c = 6.300 Å, α = 99.9 °, β = 113.6 °, γ = 113.3 °
   Mg: 4 F at 1.84–1.88 Å
   Cu: 2 O at 1.86–1.93 Å, 0 to 2 F at 1.91 Å
   O: 4 Cu at 1.86–1.93 Å
   F: 1 Mg at 1.84–1.88 Å, 1 Cu at 1.91 Å

b) C2, 159.5 Å³ per formula unit, relative energy 0 meV/atom; a = 8.101 Å, b = 9.629 Å, c = 5.216 Å, β = 128.4 °
   Mg: 4 F at 1.84–1.88 Å
   Cu: 2 O at 1.86–1.93 Å, 0 to 2 F at 1.91 Å
   O: 4 Cu at 1.86–1.93 Å
   F: 1 Mg at 1.84–1.88 Å, 1 Cu at 1.91 Å

* * *

# Mixtures of solids and their lowest-energy products at 0 K

CuF2 + 2 Na → Cu + 2 NaF   -6.35 ± 0.1 eV
VF5 + 5 Na → V + 5 NaF   -14.23 ± 0.2 eV
BeF2 + HF: no products of lower energy found
K2Se + Ir: no products of lower energy found
PtS2 + Dy2S3: no products of lower energy found
InF3 + HoF3: no products of lower energy found
RhF3 + In → Rh + InF3   -4.42 ± 0.1 eV
EuBr3 + IrBr3: no products of lower energy found

* * *

# Crystal structures of Cu3OF5 (±1.4 kcal/mol)

a) Pc, 104.0 Å³ per formula unit, energy above the lowest 0.0 kcal/mol; a = 4.639 Å, b = 4.553 Å, c = 10.376 Å, β = 108.4 °
   Cu: 4 to 5 F at 1.90–2.34 Å, 1 O at 1.88–2.39 Å
   O: 3 Cu at 1.88–2.39 Å
   F: 2 to 3 Cu at 1.90–2.34 Å
b) P-1, 103.7 Å³ per formula unit, energy above the lowest 0.8 kcal/mol; a = 5.322 Å, b = 5.592 Å, c = 7.589 Å, α = 79.4 °, β = 75.0 °, γ = 73.2 °
   Cu: 0 to 2 O at 1.89–2.35 Å, 4 to 6 F at 1.90–2.36 Å
   O: 3 Cu at 1.89–2.35 Å
   F: 3 Cu at 1.90–2.36 Å
c) P2_1, 103.9 Å³ per formula unit, energy above the lowest 0.1 kcal/mol; a = 6.060 Å, b = 4.550 Å, c = 7.545 Å, β = 93.1 °
   Cu: 4 to 5 F at 1.91–2.33 Å, 1 O at 1.88–2.37 Å
   O: 3 Cu at 1.88–2.37 Å
   F: 2 to 3 Cu at 1.91–2.33 Å